# Polymorphs of RbGeBr3 (calculated, ±3 kJ/mol)

1) P2_1/m, 167.4 Å³ per formula unit, energy above the lowest 0.0 kJ/mol; a = 6.007 Å, b = 7.302 Å, c = 7.925 Å, β = 105.7 °
   Rb (0.818, 0.750, 0.707): 9 Br at 3.45–3.86 Å
   Ge (0.567, 0.750, 0.108): 3 Br at 2.47 Å
   Br (0.164, 0.750, 0.132): 1 Ge at 2.48 Å, 3 Rb at 3.45–3.86 Å
   Br (0.307, 0.501, 0.678): 1 Ge at 2.47 Å, 3 Rb at 3.47–3.52 Å

2) Pna2_1, 167.7 Å³ per formula unit, energy above the lowest 1.1 kJ/mol; a = 8.192 Å, b = 7.365 Å, c = 11.116 Å
   Rb (0.909, 0.962, 0.750): 9 Br at 3.45–4.05 Å
   Ge (0.968, 0.482, 0.518): 3 Br at 2.52–2.55 Å
   Br (0.293, 0.333, 0.041): 1 Ge at 2.55 Å, 3 Rb at 3.50–3.69 Å
   Br (0.321, 0.309, 0.466): 1 Ge at 2.52 Å, 3 Rb at 3.46–3.65 Å
   Br (0.996, 0.420, 0.740): 1 Ge at 2.52 Å, 3 Rb at 3.45–4.05 Å

---

# Polymorphs of RbGeCl3 (±0.8 kcal/mol)

a) Pna2_1, 150.3 Å³ per formula unit, relative energy 2.5 kcal/mol; a = 7.963 Å, b = 7.047 Å, c = 10.715 Å
   Rb (0.411, 0.964, 0.249): 9 Cl at 3.29–3.93 Å
   Ge (0.473, 0.484, 0.483): 3 Cl at 2.35–2.37 Å
   Cl (0.782, 0.347, 0.951): 1 Ge at 2.37 Å, 3 Rb at 3.36–3.61 Å
   Cl (0.833, 0.301, 0.532): 1 Ge at 2.36 Å, 3 Rb at 3.30–3.56 Å
   Cl (0.507, 0.417, 0.270): 1 Ge at 2.35 Å, 3 Rb at 3.29–3.93 Å

b) P2_1/m, 147.3 Å³ per formula unit, relative energy 0.0 kcal/mol; a = 5.731 Å, b = 6.849 Å, c = 7.797 Å, β = 105.7 °
   Rb (0.324, 0.250, 0.209): 9 Cl at 3.33–3.65 Å
   Ge (0.077, 0.250, 0.620): 3 Cl at 2.30–2.32 Å
   Cl (0.676, 0.250, 0.630): 1 Ge at 2.32 Å, 3 Rb at 3.36–3.65 Å
   Cl (0.809, 0.503, 0.174): 1 Ge at 2.30 Å, 3 Rb at 3.33–3.37 Å

---

# Polymorphs of RbH2I3O9 (±10 kJ/mol)

a) P1, 219.9 Å³ per formula unit, relative energy 1.2 kJ/mol; a = 7.410 Å, b = 7.514 Å, c = 8.169 Å, α = 77.8 °, β = 84.7 °, γ = 82.5 °
   Rb: 10 O at 2.86–3.46 Å
   H: 1 O at 0.99 Å
   I: 3 to 4 O at 1.78–2.41 Å
   O: 1 to 2 I at 1.78–2.41 Å, 0 to 2 Rb at 2.86–3.46 Å, 0 to 1 H at 0.99 Å
b) P2_1/c, 221.5 Å³ per formula unit, relative energy 0.0 kJ/mol; a = 8.451 Å, b = 25.418 Å, c = 13.285 Å, β = 111.4 °
   Rb: 10 O at 2.84–3.61 Å
   H: 1 O at 0.98–1.01 Å
   I: 3 to 4 O at 1.77–2.43 Å
   O: 0 to 2 I at 1.77–2.43 Å, 0 to 2 Rb at 2.84–3.61 Å, 0 to 2 H at 0.98–1.01 Å

---

# Polymorphs of RbH3Se2O6 (±7 meV/atom)

1) P1, 230.9 Å³ per formula unit, energy above the lowest 58 meV/atom
   Rb: 7 O at 2.80–3.62 Å
   H: 1 O at 0.97–1.01 Å
   Se: 3 O at 1.61–1.80 Å
   O: 0 to 1 H at 0.97–1.01 Å, 1 Se at 1.61–1.80 Å, 1 to 2 Rb at 2.80–3.62 Å
2) P2_12_12_1, 160.9 Å³ per formula unit, energy above the lowest 0 meV/atom
   Rb: 9 O at 2.86–3.72 Å
   H: 1 O at 1.00–1.02 Å
   Se: 3 O at 1.64–1.76 Å
   O: 1 Se at 1.64–1.76 Å, 1 to 2 Rb at 2.86–3.72 Å, 0 to 1 H at 1.00–1.02 Å
3) P1, 164.7 Å³ per formula unit, energy above the lowest 24 meV/atom
   Rb: 10 O at 2.83–3.74 Å
   H: 1 O at 0.99–1.02 Å
   Se: 3 O at 1.63–1.78 Å
   O: 0 to 1 H at 0.99–1.02 Å, 1 Se at 1.63–1.78 Å, 1 to 2 Rb at 2.83–3.74 Å

---

# Polymorphs of RbH8B6O7

a) C2/c, 193.2 Å³ per formula unit, relative energy 0 meV/atom; a = 13.302 Å, b = 9.143 Å, c = 13.267 Å, β = 106.7 °
   Rb: 10 O at 2.87–3.26 Å
   B: 1 O at 1.43 Å, 5 B at 1.77–1.81 Å
   H: 1 O at 0.97 Å
   O: 1 to 2 H at 0.97 Å, 0 to 1 B at 1.43 Å, 0 to 2 Rb at 2.87–3.26 Å
b) P-1, 194.3 Å³ per formula unit, relative energy 13 meV/atom; a = 8.666 Å, b = 8.727 Å, c = 11.855 Å, α = 93.1 °, β = 90.0 °, γ = 119.7 °
   Rb: 10 O at 2.90–3.54 Å
   B: 1 O at 1.43–1.45 Å, 5 B at 1.76–1.81 Å
   H: 1 O at 0.96–0.98 Å
   O: 1 to 2 H at 0.96–0.98 Å, 0 to 1 B at 1.43–1.45 Å, 1 to 2 Rb at 2.90–3.54 Å

---

# Polymorphs of RbHO

A) P2_1, 46.3 Å³ per formula unit, relative energy 0 meV/atom; a = 4.086 Å, b = 4.184 Å, c = 5.776 Å, β = 110.5 °
   Rb (0.639, 0.763, 0.277): 7 O at 2.81–3.32 Å
   H (0.965, 0.894, 0.930): 1 O at 0.97 Å
   O (0.896, 0.741, 0.795): 1 H at 0.97 Å, 7 Rb at 2.81–3.32 Å
B) P2_1/m, 49.3 Å³ per formula unit, relative energy 14 meV/atom; a = 4.117 Å, b = 4.144 Å, c = 5.943 Å, β = 103.5 °
   Rb (0.676, 0.250, 0.288): 6 O at 2.76–3.29 Å
   H (0.974, 0.250, 0.916): 1 O at 0.96 Å
   O (0.822, 0.250, 0.766): 1 H at 0.96 Å, 6 Rb at 2.76–3.29 Å
C) Pnma, 50.7 Å³ per formula unit, relative energy 54 meV/atom; a = 6.473 Å, b = 3.986 Å, c = 7.865 Å
   Rb (0.003, 0.750, 0.806): 6 O at 2.83–3.38 Å
   H (0.924, 0.250, 0.546): 1 O at 0.96 Å
   O (0.216, 0.750, 0.413): 1 H at 0.96 Å, 6 Rb at 2.83–3.38 Å
D) Cmc2_1, 46.2 Å³ per formula unit, relative energy 0 meV/atom; a = 4.088 Å, b = 10.809 Å, c = 4.186 Å
   Rb (0.500, 0.862, 0.738): 7 O at 2.81–3.31 Å
   H (0.500, 0.535, 0.607): 1 O at 0.97 Å
   O (0.500, 0.602, 0.760): 1 H at 0.97 Å, 7 Rb at 2.81–3.31 Å